Relaxed crystal structures (computed, ±3 kJ/mol per atom)

MgTi2V2O8
Space group P1 (No. 1), 13 atoms in the conventional cell
Cell: a = 5.559 Å, b = 5.668 Å, c = 5.802 Å, α = 110.34 °, β = 99.29 °, γ = 118.11 °
Mg ×1 at 0.5228 0.5074 0.5265
Ti ×1 at 0.1944 0.7619 0.4629
Ti ×1 at 0.4983 0.4998 0.0220
V ×1 at 0.8295 0.2414 0.5696
V ×1 at 0.0263 0.0074 0.0257
O ×1 at 0.4547 0.2348 0.1697
O ×1 at 0.9569 0.7304 0.1953
O ×1 at 0.0722 0.3319 0.3658
O ×1 at 0.5325 0.7812 0.3683
O ×1 at 0.9776 0.6940 0.6808
O ×1 at 0.4906 0.2042 0.6683
O ×1 at 0.0860 0.2807 0.8566
O ×1 at 0.5964 0.7727 0.8860
Volume 139.0 Å³ per formula unit, formation energy -3629 kJ/mol

---

MgTi3V5O16
Space group P1 (No. 1), 25 atoms in the conventional cell
Cell: a = 5.786 Å, b = 5.803 Å, c = 9.131 Å, α = 88.06 °, β = 87.85 °, γ = 61.13 °
Mg ×1 at 0.8158 0.8254 0.5476
Ti ×1 at 0.6724 0.1426 0.8203
Ti ×1 at 0.1489 0.1885 0.7872
Ti ×1 at 0.8524 0.3185 0.3023
V ×1 at 0.3412 0.3509 0.5064
V ×1 at 0.2159 0.6615 0.7810
V ×1 at 0.6410 0.6714 0.0201
V ×1 at 0.3407 0.8549 0.2900
V ×1 at 0.8714 0.8063 0.2447
O ×1 at 0.6841 0.1525 0.4030
O ×1 at 0.4907 0.0613 0.6635
O ×1 at 0.3289 0.3388 0.8985
O ×1 at 0.9936 0.0068 0.6857
O ×1 at 0.0018 0.0278 0.1766
O ×1 at 0.1750 0.1808 0.3948
O ×1 at 0.4771 0.5157 0.6636
O ×1 at 0.0476 0.4951 0.6589
O ×1 at 0.8259 0.3412 0.8953
O ×1 at 0.1591 0.6805 0.3955
O ×1 at 0.9769 0.5223 0.1489
O ×1 at 0.5347 0.5280 0.1597
O ×1 at 0.6971 0.6718 0.3900
O ×1 at 0.8406 0.8171 0.9004
O ×1 at 0.5399 0.9597 0.1469
O ×1 at 0.3380 0.8493 0.8965
Volume 268.2 Å³ per formula unit, formation energy -6653 kJ/mol

---

MgTi3V5O16
Space group P1 (No. 1), 25 atoms in the conventional cell
Cell: a = 5.783 Å, b = 5.844 Å, c = 9.139 Å, α = 88.50 °, β = 87.74 °, γ = 60.41 °
Mg ×1 at 0.1878 0.1730 0.9486
Ti ×1 at 0.1965 0.6672 0.2185
Ti ×1 at 0.1322 0.2042 0.2545
Ti ×1 at 0.3313 0.8516 0.6774
V ×1 at 0.3693 0.3246 0.4917
V ×1 at 0.6718 0.1366 0.1951
V ×1 at 0.6628 0.6564 0.9861
V ×1 at 0.7981 0.3439 0.7200
V ×1 at 0.8504 0.8158 0.7107
O ×1 at 0.1829 0.6582 0.5967
O ×1 at 0.0338 0.4999 0.3518
O ×1 at 0.3129 0.3382 0.1063
O ×1 at 0.9808 0.9966 0.3193
O ×1 at 0.0175 0.0038 0.8129
O ×1 at 0.1661 0.1796 0.5919
O ×1 at 0.4851 0.4778 0.3295
O ×1 at 0.4665 0.0555 0.3432
O ×1 at 0.3247 0.8533 0.0990
O ×1 at 0.6562 0.1647 0.5968
O ×1 at 0.5158 0.9423 0.8343
O ×1 at 0.5250 0.4929 0.8338
O ×1 at 0.6743 0.6552 0.5989
O ×1 at 0.8148 0.8467 0.1017
O ×1 at 0.9612 0.5022 0.8392
O ×1 at 0.8487 0.3266 0.1004
Volume 268.4 Å³ per formula unit, formation energy -6646 kJ/mol

---

Mg2TiWO6
Space group P2_1/c (No. 14), 20 atoms in the conventional cell
Cell: a = 5.121 Å, b = 5.284 Å, c = 9.065 Å, β = 124.15 °
Mg ×4 at 0.2520 0.0502 0.2491
Ti ×2 at 0.5000 0.0000 0.0000
W ×2 at 0.0000 0.0000 0.5000
O ×4 at 0.7598 0.3163 0.4367
O ×4 at 0.3932 0.1862 0.5688
O ×4 at 0.1264 0.4311 0.2519
Volume 101.5 Å³ per formula unit, formation energy -2613 kJ/mol

---

MgTiW2O8
Space group P1 (No. 1), 12 atoms in the conventional cell
Cell: a = 5.006 Å, b = 5.144 Å, c = 6.144 Å, α = 74.80 °, β = 89.79 °, γ = 74.06 °
Mg ×1 at 0.5094 0.0946 0.1541
Ti ×1 at 0.0170 0.1030 0.8058
W ×1 at 0.2729 0.6102 0.5906
W ×1 at 0.7728 0.5686 0.9323
O ×1 at 0.3532 0.8190 0.3410
O ×1 at 0.1708 0.3382 0.5155
O ×1 at 0.3865 0.8135 0.8134
O ×1 at 0.1880 0.3456 0.9377
O ×1 at 0.8522 0.8827 0.0338
O ×1 at 0.6925 0.3742 0.1876
O ×1 at 0.6535 0.3930 0.7108
O ×1 at 0.9208 0.8268 0.6328
Volume 146.4 Å³ per formula unit, formation energy -2858 kJ/mol

---

Mg2TiWO6
Space group R3 (No. 146), 30 atoms in the conventional cell
Cell: a = 5.113 Å, c = 13.787 Å
Mg ×3 at 0.3333 0.6667 0.8933
Mg ×3 at 0.0000 0.0000 0.7243
Ti ×3 at 0.6667 0.3333 0.8500
W ×3 at 0.3333 0.6667 0.6855
O ×9 at 0.3607 0.9859 0.7809
O ×9 at 0.9569 0.6469 0.9466
Volume 104.0 Å³ per formula unit, formation energy -2641 kJ/mol